Relaxed crystal structures (calculated, ±0.03 eV per atom)

### Fe2Te4BrClO10
Space group P2_1/c (No. 14), 72 atoms in the conventional cell
Cell: a = 13.163 Å, b = 6.578 Å, c = 14.133 Å, β = 107.37 °
Fe ×4; neighbours 6 O at 1.91–2.36 Å
Fe ×4; neighbours 6 O at 1.91–2.10 Å
Te ×4; neighbours 3 O at 1.85–1.95 Å
Te ×4; neighbours 4 O at 1.89–2.44 Å
Te ×4; neighbours 3 O at 1.87–1.95 Å, 1 Br at 3.07 Å
Te ×4; neighbours 2 O at 1.85–1.88 Å, 1 Cl at 2.36 Å
Br ×4; neighbours 1 Te at 3.07 Å
Cl ×4; neighbours 1 Te at 2.36 Å
O ×4; neighbours 1 Te at 1.88 Å, 1 Fe at 1.94 Å
O ×4; neighbours 1 Te at 1.89 Å, 1 Fe at 2.02 Å
O ×4; neighbours 1 Te at 1.85 Å
O ×4; neighbours 2 Te at 1.93–1.95 Å
O ×4; neighbours 1 Te at 1.85 Å, 1 Fe at 1.91 Å
O ×4; neighbours 1 Te at 1.95 Å, 3 Fe at 2.02–2.36 Å
O ×4; neighbours 2 Te at 1.87–2.44 Å, 1 Fe at 1.93 Å
O ×4; neighbours 1 Te at 1.87 Å, 1 Fe at 1.91 Å
O ×4; neighbours 1 Te at 1.89 Å, 2 Fe at 1.99–2.07 Å
O ×4; neighbours 1 Te at 1.92 Å, 2 Fe at 2.02–2.04 Å
Volume 292.0 Å³ per formula unit, formation energy -22.10 eV per formula unit

---

### V2BP3O12
Space group P6_3/m (No. 176), 108 atoms in the conventional cell
Cell: a = 13.868 Å, c = 7.442 Å
V ×12; neighbours 6 O at 1.92–2.08 Å
B ×2; neighbours 3 O at 1.36 Å
B ×2; neighbours 3 O at 1.37 Å
B ×2; neighbours 3 O at 1.35 Å
P ×6; neighbours 4 O at 1.50–1.58 Å
P ×6; neighbours 4 O at 1.50–1.59 Å
P ×6; neighbours 4 O at 1.50–1.58 Å
O ×6; neighbours 1 B at 1.37 Å, 1 P at 1.59 Å
O ×12; neighbours 1 P at 1.50 Å, 1 V at 1.92 Å
O ×6; neighbours 1 B at 1.36 Å, 1 P at 1.58 Å
O ×6; neighbours 1 P at 1.53 Å, 2 V at 2.07 Å
O ×12; neighbours 1 P at 1.50 Å, 1 V at 1.92 Å
O ×6; neighbours 1 P at 1.56 Å, 2 V at 2.04 Å
O ×6; neighbours 1 B at 1.35 Å, 1 P at 1.58 Å
O ×12; neighbours 1 P at 1.50 Å, 1 V at 1.98 Å
O ×6; neighbours 1 P at 1.53 Å, 2 V at 2.08 Å
Volume 206.6 Å³ per formula unit, formation energy -46.71 eV per formula unit